# Relaxed crystal structures (calculated, from a machine-learned potential, ±1.5 kcal/mol per atom)

### Na15Zn7Ta5P18O72
Space group P1 (No. 1), 117 atoms in the conventional cell
Cell: a = 8.764 Å, b = 8.785 Å, c = 21.655 Å, α = 89.61 °, β = 89.64 °, γ = 60.20 °
Na: neighbours 6 to 8 O at 2.26–3.05 Å
Ta: neighbours 6 O at 1.89–2.05 Å
Zn: neighbours 6 O at 1.93–2.29 Å
P: neighbours 4 O at 1.48–1.61 Å
O: neighbours 1 P at 1.48–1.61 Å, 0 to 1 Zn at 1.93–2.29 Å, 0 to 3 Na at 2.26–3.05 Å, 0 to 1 Ta at 1.89–2.05 Å
Volume 1446.7 Å³ per formula unit, formation energy -6873 kcal/mol

### Rb3ZnB5O10
Space group P2_1/c (No. 14), 76 atoms in the conventional cell
Cell: a = 10.419 Å, b = 9.325 Å, c = 13.258 Å, β = 122.76 °
Rb ×4 at 0.6979 0.5659 0.2055; neighbours 9 O at 2.73–3.28 Å
Rb ×4 at 0.4538 0.6718 0.3949; neighbours 9 O at 2.89–3.56 Å
Rb ×4 at 0.9989 0.4217 0.1584; neighbours 8 O at 2.77–3.50 Å
Zn ×4 at 0.6792 0.3029 0.4349; neighbours 4 O at 1.94–1.99 Å
B ×4 at 0.6184 0.8851 0.2651; neighbours 3 O at 1.33–1.40 Å
B ×4 at 0.9177 0.3037 0.3914; neighbours 3 O at 1.34–1.41 Å
B ×4 at 0.6682 0.9995 0.4477; neighbours 3 O at 1.34–1.41 Å
B ×4 at 0.8660 0.5384 0.5601; neighbours 3 O at 1.34–1.41 Å
B ×4 at 0.8154 0.7794 0.4642; neighbours 4 O at 1.46–1.48 Å
O ×4 at 0.8195 0.4133 0.5790; neighbours 1 B at 1.34 Å, 1 Zn at 1.96 Å, 3 Rb at 3.15–3.50 Å
O ×4 at 0.7658 0.2933 0.3369; neighbours 1 B at 1.34 Å, 1 Zn at 1.94 Å, 2 Rb at 2.89–2.94 Å
O ×4 at 0.7550 0.6168 0.0128; neighbours 2 B at 1.38–1.48 Å, 3 Rb at 2.86–3.30 Å
O ×4 at 0.7513 0.8098 0.3367; neighbours 2 B at 1.37–1.47 Å, 2 Rb at 2.73–2.77 Å
O ×4 at 0.9789 0.4225 0.3655; neighbours 2 B at 1.41 Å, 2 Rb at 2.85 Å
O ×4 at 0.6635 0.1182 0.5019; neighbours 1 B at 1.34 Å, 1 Zn at 1.99 Å, 4 Rb at 2.97–3.28 Å
O ×4 at 0.0184 0.2967 0.9707; neighbours 2 B at 1.37–1.47 Å, 2 Rb at 2.85–3.09 Å
O ×4 at 0.4202 0.4875 0.1780; neighbours 2 B at 1.40 Å, 3 Rb at 2.81–3.56 Å
O ×4 at 0.4674 0.3673 0.3535; neighbours 1 B at 1.33 Å, 1 Zn at 1.95 Å, 3 Rb at 2.91–3.17 Å
O ×4 at 0.7699 0.6345 0.4731; neighbours 2 B at 1.37–1.46 Å, 2 Rb at 2.89–3.27 Å
Volume 270.8 Å³ per formula unit, formation energy -1122 kcal/mol

### YCrF5
Space group C2/m (No. 12), 14 atoms in the conventional cell
Cell: a = 7.661 Å, b = 8.191 Å, c = 4.313 Å, β = 113.34 °
Y ×2 at 0.0000 0.5000 0.5000; neighbours 6 F at 2.15–2.17 Å
Cr ×2 at 0.5000 0.5000 0.5000; neighbours 4 F at 1.94–1.97 Å
F ×4 at 0.6916 0.5000 0.3028; neighbours 1 Cr at 1.97 Å, 1 Y at 2.17 Å
F ×4 at 0.0000 0.2371 0.5000; neighbours 1 Cr at 1.94 Å, 1 Y at 2.15 Å
F ×2 at 0.0000 0.5000 0.0000; neighbours 2 Y at 2.16 Å
Volume 124.2 Å³ per formula unit, formation energy -583 kcal/mol

### MgNi2Ga
Space group Fm-3m (No. 225), 16 atoms in the conventional cell
Cell: a = 5.877 Å
Mg ×4 at 0.5000 0.5000 0.5000; neighbours 8 Ni at 2.54 Å, 6 Ga at 2.94 Å
Ga ×4 at 0.0000 0.0000 0.0000; neighbours 8 Ni at 2.54 Å, 6 Mg at 2.94 Å
Ni ×8 at 0.7500 0.7500 0.2500; neighbours 4 Ga at 2.54 Å, 4 Mg at 2.54 Å, 6 Ni at 2.94 Å
Volume 50.8 Å³ per formula unit, formation energy -33 kcal/mol

### Cu2Mn3TiP6O24
Space group P1 (No. 1), 36 atoms in the conventional cell
Cell: a = 8.109 Å, b = 8.321 Å, c = 8.401 Å, α = 117.10 °, β = 92.17 °, γ = 118.43 °
Ti ×1 at 0.1417 0.7110 0.8533; neighbours 6 O at 1.83–2.04 Å
Mn ×1 at 0.8567 0.2869 0.1455; neighbours 6 O at 1.82–1.96 Å
Mn ×1 at 0.6374 0.7103 0.3496; neighbours 6 O at 1.84–2.33 Å
Mn ×1 at 0.3636 0.2926 0.6514; neighbours 6 O at 1.87–2.37 Å
Cu ×1 at 0.0091 0.0118 0.0126; neighbours 5 O at 1.99–2.36 Å
Cu ×1 at 0.4987 0.9986 0.5010; neighbours 6 O at 1.95–2.30 Å
P ×1 at 0.9579 0.2140 0.7576; neighbours 4 O at 1.51–1.56 Å
P ×1 at 0.5648 0.7968 0.0401; neighbours 4 O at 1.49–1.57 Å
P ×1 at 0.2540 0.5175 0.4651; neighbours 4 O at 1.51–1.54 Å
P ×1 at 0.0377 0.7829 0.2483; neighbours 4 O at 1.51–1.57 Å
P ×1 at 0.7398 0.4750 0.5244; neighbours 4 O at 1.50–1.54 Å
P ×1 at 0.4455 0.2118 0.9631; neighbours 4 O at 1.48–1.57 Å
O ×1 at 0.4668 0.4145 0.1095; neighbours 1 P at 1.48 Å, 1 Mn at 2.02 Å
O ×1 at 0.8876 0.8285 0.3195; neighbours 1 P at 1.51 Å, 1 Mn at 1.87 Å
O ×1 at 0.7714 0.9970 0.0809; neighbours 1 P at 1.57 Å, 1 Mn at 1.94 Å, 1 Cu at 2.00 Å
O ×1 at 0.6790 0.5987 0.4812; neighbours 1 P at 1.50 Å, 1 Mn at 1.84 Å
O ×1 at 0.3962 0.8147 0.9814; neighbours 1 P at 1.53 Å, 1 Ti at 1.86 Å
O ×1 at 0.5580 0.8191 0.2307; neighbours 1 P at 1.53 Å, 1 Mn at 1.89 Å, 1 Cu at 2.30 Å
O ×1 at 0.0982 0.3532 0.2662; neighbours 1 P at 1.54 Å, 1 Mn at 1.87 Å, 1 Cu at 2.36 Å
O ×1 at 0.4245 0.7020 0.4558; neighbours 1 P at 1.54 Å, 1 Mn at 1.96 Å, 1 Cu at 2.08 Å
O ×1 at 0.9652 0.5455 0.1648; neighbours 1 P at 1.53 Å, 1 Mn at 1.82 Å
O ×1 at 0.7601 0.0620 0.6007; neighbours 1 P at 1.52 Å, 1 Cu at 1.97 Å, 1 Mn at 2.33 Å
O ×1 at 0.0580 0.8259 0.0846; neighbours 1 P at 1.57 Å, 1 Ti at 2.04 Å, 1 Cu at 2.08 Å
O ×1 at 0.8109 0.3596 0.3732; neighbours 1 P at 1.53 Å, 1 Mn at 1.84 Å
O ×1 at 0.1843 0.6300 0.6181; neighbours 1 P at 1.52 Å, 1 Ti at 1.88 Å
O ×1 at 0.9384 0.1768 0.9242; neighbours 1 P at 1.56 Å, 1 Mn at 1.96 Å, 1 Cu at 2.10 Å
O ×1 at 0.2368 0.9315 0.4035; neighbours 1 P at 1.52 Å, 1 Cu at 1.95 Å, 1 Mn at 2.37 Å
O ×1 at 0.0250 0.4488 0.8325; neighbours 1 P at 1.53 Å, 1 Ti at 1.83 Å
O ×1 at 0.5706 0.2916 0.5369; neighbours 1 P at 1.54 Å, 1 Mn at 1.97 Å, 1 Cu at 2.08 Å
O ×1 at 0.8972 0.6415 0.7205; neighbours 1 P at 1.53 Å, 1 Ti at 1.91 Å
O ×1 at 0.4470 0.1860 0.7699; neighbours 1 P at 1.54 Å, 1 Mn at 1.89 Å, 1 Cu at 2.28 Å
O ×1 at 0.6060 0.1792 0.0129; neighbours 1 P at 1.53 Å, 1 Mn at 1.83 Å
O ×1 at 0.3062 0.3852 0.5044; neighbours 1 P at 1.51 Å, 1 Mn at 1.87 Å
O ×1 at 0.2381 0.0191 0.9307; neighbours 1 P at 1.57 Å, 1 Cu at 1.99 Å, 1 Ti at 2.03 Å
O ×1 at 0.1171 0.1803 0.6966; neighbours 1 P at 1.51 Å, 1 Mn at 1.90 Å
O ×1 at 0.5504 0.6000 0.8894; neighbours 1 P at 1.49 Å, 1 Mn at 2.06 Å
Volume 419.7 Å³ per formula unit, formation energy -1870 kcal/mol

### ThPd2Ge2
Space group I4/mmm (No. 139), 10 atoms in the conventional cell
Cell: a = 4.265 Å, c = 10.111 Å
Th ×2 at 0.5000 0.5000 0.5000; neighbours 10 Ge at 3.26–3.83 Å, 8 Pd at 3.31 Å, 4 Th at 4.27 Å
Ge ×4 at 0.5000 0.5000 0.1211; neighbours 1 Ge at 2.45 Å, 4 Pd at 2.50 Å, 5 Th at 3.26–3.83 Å
Pd ×4 at 0.5000 0.0000 0.2500; neighbours 4 Ge at 2.50 Å, 4 Pd at 3.02 Å, 4 Th at 3.31 Å
Volume 92.0 Å³ per formula unit, formation energy -106 kcal/mol